## Median bond lengths in relaxed crystals (computed)

bond,neighbours,"average length, median (Å)","average length, middle 80% (Å)",crystals,example
Ac–O,6,2.32,2.29–2.48,5,CsLiAcO3
Ac–O,12,2.78,2.73–2.85,13,NiAcO3

* * *

bond,neighbours,"average length, median (Å)","average length, middle 80% (Å)",crystals,example
Al–O,1,2.00,1.99–2.05,4,Al2O
Al–O,2,1.80,1.69–1.89,6,Sr2AlGaSn2O7
Al–O,3,1.81,1.75–1.92,18,MgAl2SiO5
Al–O,4,1.75,1.73–1.80,1216,AlPO4
Al–O,5,1.86,1.83–1.90,328,Sr2Cu2AlTaO7
Al–O,6,1.90,1.88–1.94,1395,Na7Zn2Al2P5SO24
Al–O,8,2.09,2.05–2.18,5,Ni2Al2O7

* * *

bond,neighbours,"average length, median (Å)","average length, middle 80% (Å)",crystals,example
B–O,1,1.33,1.32–1.35,21,Mg14BSiO16
B–O,2,1.41,1.26–1.46,35,Mg6HfBO8
B–O,3,1.37,1.36–1.38,2086,ZnNdB5O10
B–O,4,1.47,1.46–1.49,1055,Na5BS4O16

* * *

Ti–O: neighbours 3; average length, median 1.83 Å; average length, middle 80% 1.81–1.99 Å; crystals 8; example BiTi8O7. Ti–O: neighbours 4; average length, median 1.83 Å; average length, middle 80% 1.80–1.95 Å; crystals 178; example Na10La4Ti4Si7S5O48. Ti–O: neighbours 5; average length, median 1.90 Å; average length, middle 80% 1.85–1.96 Å; crystals 192; example NaMgBiTi2O6. Ti–O: neighbours 6; average length, median 1.96 Å; average length, middle 80% 1.93–2.03 Å; crystals 2805; example Cr3Ti3Sb2O16. Ti–O: neighbours 8; average length, median 2.19 Å; average length, middle 80% 2.06–2.39 Å; crystals 9; example TiH8C4NO10.